Relaxed crystal structure (calculated, ±0.03 eV per atom)

Na8Ga2Zr2Si5SO24
Space group P1 (No. 1), 126 atoms in the conventional cell
Cell: a = 8.960 Å, b = 8.969 Å, c = 21.787 Å, α = 90.15 °, β = 90.18 °, γ = 119.64 °
Na: neighbours 6 to 9 O at 2.28–3.03 Å
Zr: neighbours 6 O at 1.93–2.34 Å
Ga: neighbours 5 to 6 O at 1.84–2.27 Å
Si: neighbours 4 O at 1.60–1.65 Å
S: neighbours 4 O at 1.45–1.49 Å
O: neighbours 0 to 1 Si at 1.60–1.65 Å, 0 to 1 Ga at 1.84–2.27 Å, 1 to 3 Na at 2.28–3.03 Å, 0 to 1 Zr at 1.93–2.34 Å, 0 to 1 S at 1.45–1.49 Å
Volume 507.2 Å³ per formula unit, formation energy -114.45 eV per formula unit

---

Relaxed crystal structures (±0.05 eV per atom)

LaZn2Al2
Space group I4/mmm (No. 139), 10 atoms in the conventional cell
Cell: a = 4.243 Å, c = 10.970 Å
La ×2 at 0.0000 0.0000 0.0000
Al ×4 at 0.5000 0.0000 0.2500
Zn ×4 at 0.5000 0.5000 0.1126
Volume 98.7 Å³ per formula unit, formation energy -2.36 eV per formula unit

---

MnSn
Space group R-3m (No. 166), 6 atoms in the conventional cell
Cell: a = 3.940 Å, c = 9.514 Å
Mn ×3 at 0.0000 0.0000 0.0000
Sn ×3 at 0.3333 0.6667 0.1667
Volume 42.6 Å³ per formula unit, formation energy 0.41 eV per formula unit